Crystal structure (calculated, ±0.05 eV/atom)

### NdH12C2N7O13
Space group P2_1/c (No. 14), 140 atoms in the conventional cell
Cell: a = 10.883 Å, b = 6.552 Å, c = 20.429 Å, β = 107.18 °
Nd ×4 at 0.7636 0.7537 0.6373; neighbours 10 O at 2.44–2.63 Å
H ×4 at 0.7099 0.2229 0.6176; neighbours 1 O at 0.98 Å
H ×4 at 0.6937 0.1319 0.5449; neighbours 1 O at 0.97 Å
H ×4 at 0.0158 0.5727 0.7228; neighbours 1 O at 0.97 Å
H ×4 at 0.9277 0.4581 0.7566; neighbours 1 O at 0.97 Å
H ×4 at 0.4745 0.3087 0.7397; neighbours 1 N at 1.01 Å
H ×4 at 0.6305 0.4036 0.7667; neighbours 1 N at 1.01 Å
H ×4 at 0.3657 0.3196 0.6206; neighbours 1 N at 1.01 Å
H ×4 at 0.4596 0.3338 0.5645; neighbours 1 N at 1.01 Å
H ×4 at 0.0528 0.2479 0.5725; neighbours 1 N at 1.01 Å
H ×4 at 0.9167 0.2016 0.5980; neighbours 1 N at 1.01 Å
H ×4 at 0.1939 0.9753 0.5762; neighbours 1 N at 1.01 Å
H ×4 at 0.1796 0.7582 0.6210; neighbours 1 N at 1.01 Å
C ×4 at 0.5562 0.3844 0.6641; neighbours 1 O at 1.27 Å, 2 N at 1.33 Å
C ×4 at 0.0459 0.9720 0.6187; neighbours 1 O at 1.27 Å, 2 N at 1.33 Å
N ×4 at 0.5508 0.3700 0.7284; neighbours 2 H at 1.01 Å, 1 C at 1.33 Å
N ×4 at 0.4513 0.3432 0.6124; neighbours 2 H at 1.01 Å, 1 C at 1.33 Å
N ×4 at 0.0046 0.1577 0.5967; neighbours 2 H at 1.01 Å, 1 C at 1.33 Å
N ×4 at 0.1570 0.9062 0.6103; neighbours 2 H at 1.01 Å, 1 C at 1.34 Å
N ×4 at 0.4799 0.8103 0.5718; neighbours 3 O at 1.23–1.27 Å
N ×4 at 0.7572 0.9227 0.7740; neighbours 3 O at 1.22–1.27 Å
N ×4 at 0.8290 0.6058 0.5137; neighbours 3 O at 1.22–1.27 Å
O ×4 at 0.5522 0.7489 0.5373; neighbours 1 N at 1.27 Å, 1 Nd at 2.59 Å
O ×4 at 0.5319 0.8418 0.6347; neighbours 1 N at 1.26 Å, 1 Nd at 2.57 Å
O ×4 at 0.3643 0.8374 0.5453; neighbours 1 N at 1.23 Å
O ×4 at 0.7112 0.7490 0.7543; neighbours 1 N at 1.26 Å, 1 Nd at 2.62 Å
O ×4 at 0.8093 0.0174 0.7349; neighbours 1 N at 1.27 Å, 1 Nd at 2.57 Å
O ×4 at 0.7504 0.9965 0.8276; neighbours 1 N at 1.22 Å
O ×4 at 0.8001 0.7921 0.5161; neighbours 1 N at 1.27 Å, 1 Nd at 2.63 Å
O ×4 at 0.8204 0.4941 0.5628; neighbours 1 N at 1.27 Å, 1 Nd at 2.48 Å
O ×4 at 0.8631 0.5362 0.4665; neighbours 1 N at 1.22 Å
O ×4 at 0.6601 0.4347 0.6522; neighbours 1 C at 1.27 Å, 1 Nd at 2.44 Å
O ×4 at 0.9861 0.8617 0.6505; neighbours 1 C at 1.27 Å, 1 Nd at 2.46 Å
O ×4 at 0.7274 0.1020 0.5937; neighbours 2 H at 0.97 Å, 1 Nd at 2.44 Å
O ×4 at 0.9261 0.5439 0.7177; neighbours 2 H at 0.97 Å, 1 Nd at 2.45 Å
Volume 347.9 Å³ per formula unit, formation energy -0.825 eV/atom